## ZnBiTiO5 polymorphs (computed, ±7 meV/atom)

a) P2_1/c, 101.9 Å³ per formula unit, energy above the lowest 0 meV/atom; a = 5.065 Å, b = 15.346 Å, c = 10.493 Å, β = 91.6 °
   Ti: 6 O at 1.74–2.32 Å
   Zn: 5 O at 1.94–2.27 Å
   Bi: 6 O at 2.05–2.54 Å
   O: 0 to 2 Ti at 1.74–2.32 Å, 0 to 2 Bi at 2.05–2.54 Å, 0 to 2 Zn at 1.94–2.27 Å

b) Pc, 109.8 Å³ per formula unit, energy above the lowest 24 meV/atom; a = 5.209 Å, b = 10.731 Å, c = 8.259 Å, β = 107.9 °
   Ti: 5 O at 1.78–2.47 Å
   Zn: 5 O at 1.97–2.34 Å
   Bi: 6 O at 2.06–2.47 Å
   O: 0 to 2 Ti at 1.78–2.47 Å, 1 to 2 Bi at 2.06–2.47 Å, 0 to 2 Zn at 1.97–2.34 Å

* * *

## ZnBr2 polymorphs (±0.5 kcal/mol)

a) R-3m, 74.3 Å³ per formula unit, relative energy 3.4 kcal/mol
   Zn: 6 Br at 2.60 Å
   Br: 3 Zn at 2.60 Å

b) I4_1/acd, 85.5 Å³ per formula unit, relative energy 0.0 kcal/mol
   Zn: 4 Br at 2.41 Å
   Br: 2 Zn at 2.42 Å
   Br: 2 Zn at 2.41 Å
   Br: 2 Zn at 2.41 Å

* * *

## ZnC2N2 polymorphs (±3 kJ/mol)

a) P4_2nm, 104.7 Å³ per formula unit, energy above the lowest 0.0 kJ/mol
   Zn: 2 N at 1.98 Å, 2 C at 2.01 Å
   C: 1 N at 1.16 Å, 1 Zn at 2.01 Å
   N: 1 C at 1.16 Å, 1 Zn at 1.98 Å
b) P-43m, 104.4 Å³ per formula unit, energy above the lowest 0.2 kJ/mol
   Zn: 4 N at 1.96 Å
   Zn: 4 C at 2.02 Å
   C: 1 N at 1.16 Å, 1 Zn at 2.02 Å
   N: 1 C at 1.16 Å, 1 Zn at 1.96 Å

* * *

## ZnC2N6Br4 polymorphs (±8 kJ/mol)

1) P-1, 258.4 Å³ per formula unit, relative energy 0.0 kJ/mol; a = 7.048 Å, b = 7.293 Å, c = 10.663 Å, α = 106.3 °, β = 96.9 °, γ = 96.0 °
   Zn: 2 N at 2.07–2.12 Å, 2 Br at 2.32–2.36 Å
   C: 3 N at 1.26–1.38 Å
   Br: 0 to 1 N at 1.92 Å, 0 to 1 Zn at 2.32–2.36 Å
   N: 0 to 1 N at 1.29 Å, 1 C at 1.26–1.38 Å, 0 to 1 Br at 1.92 Å, 0 to 1 Zn at 2.07–2.12 Å
2) P-1, 269.3 Å³ per formula unit, relative energy 241.2 kJ/mol; a = 5.462 Å, b = 8.405 Å, c = 12.146 Å, α = 96.8 °, β = 94.3 °, γ = 102.1 °
   Zn: 4 Br at 2.32–2.50 Å
   C: 3 N at 1.22–1.43 Å
   Br: 1 Zn at 2.32–2.50 Å, 0 to 2 Br at 2.68–2.78 Å
   N: 1 C at 1.22–1.43 Å, 0 to 1 N at 1.25 Å

* * *

## ZnCd2N2 polymorphs (±3 kJ/mol)

a) R-3m, 83.2 Å³ per formula unit, relative energy 0.0 kJ/mol; a = 3.865 Å, c = 19.315 Å
   Zn (0.333, 0.667, 0.167): 2 N at 1.84 Å
   Cd (0.667, 0.333, 0.056): 4 N at 2.25–2.46 Å
   N (0.333, 0.667, 0.262): 1 Zn at 1.84 Å, 4 Cd at 2.25–2.46 Å
b) I4/mmm, 72.4 Å³ per formula unit, relative energy 25.7 kJ/mol; a = 3.375 Å, c = 12.710 Å
   Zn (0.000, 0.000, 0.500): 2 N at 1.85 Å
   Cd (0.500, 0.500, 0.666): 5 N at 2.39 Å
   N (0.000, 0.000, 0.645): 1 Zn at 1.85 Å, 5 Cd at 2.39 Å

* * *

## ZnCdSe2 polymorphs

A) Fm-3m, 79.2 Å³ per formula unit, energy above the lowest 301.5 kJ/mol; a = 6.816 Å
   Zn (0.000, 0.000, 0.500): 8 Se at 2.95 Å
   Cd (0.000, 0.000, 0.000): 8 Se at 2.95 Å
   Se (0.750, 0.250, 0.250): 4 Cd at 2.95 Å, 4 Zn at 2.95 Å
B) R3m, 100.5 Å³ per formula unit, energy above the lowest 4.1 kJ/mol; a = 4.132 Å, c = 20.399 Å
   Zn (0.667, 0.333, 0.833): 4 Se at 2.44–2.50 Å
   Cd (0.333, 0.667, 0.668): 4 Se at 2.59–2.62 Å
   Se (0.333, 0.667, 0.797): 3 Zn at 2.50 Å, 1 Cd at 2.62 Å
   Se (0.667, 0.333, 0.952): 1 Zn at 2.44 Å, 3 Cd at 2.59 Å
C) P-4m2, 100.3 Å³ per formula unit, energy above the lowest 0.0 kJ/mol; a = 4.119 Å, c = 5.910 Å
   Zn (0.000, 0.000, 0.000): 4 Se at 2.46 Å
   Cd (0.500, 0.500, 0.500): 4 Se at 2.61 Å
   Se (0.500, 0.000, 0.229): 2 Zn at 2.46 Å, 2 Cd at 2.61 Å
D) P3m1, 100.6 Å³ per formula unit, energy above the lowest 4.9 kJ/mol; a = 4.129 Å, c = 6.815 Å
   Zn (0.333, 0.667, 0.001): 4 Se at 2.45–2.50 Å
   Cd (0.000, 0.000, 0.494): 4 Se at 2.59–2.62 Å
   Se (0.000, 0.000, 0.110): 3 Zn at 2.50 Å, 1 Cd at 2.62 Å
   Se (0.333, 0.667, 0.642): 1 Zn at 2.45 Å, 3 Cd at 2.59 Å